# Relaxed crystal structures (calculated, from a machine-learned potential, ±1.2 kcal/mol per atom)

### KMg6B
Space group Pm (No. 6), 8 atoms in the conventional cell
Cell: a = 6.872 Å, b = 3.122 Å, c = 9.195 Å, β = 102.26 °
K ×1 at 0.0610 0.0000 0.4271
Mg ×1 at 0.1755 0.0000 0.0350
Mg ×1 at 0.5809 0.0000 0.5701
Mg ×1 at 0.5033 0.5000 0.2560
Mg ×1 at 0.7966 0.5000 0.0596
Mg ×1 at 0.4217 0.5000 0.8386
Mg ×1 at 0.9334 0.5000 0.7584
B ×1 at 0.5276 0.0000 0.0551
Volume 192.8 Å³ per formula unit, formation energy 46 kcal/mol

---

### KMg30BO31
Space group Pmm2 (No. 25), 63 atoms in the conventional cell
Cell: a = 8.233 Å, b = 8.588 Å, c = 8.502 Å
K ×1 at 0.5000 0.5000 0.0046
Mg ×1 at 0.5000 0.0000 0.0022
Mg ×1 at 0.0000 0.0000 0.0048
Mg ×1 at 0.5000 0.5000 0.5033
Mg ×1 at 0.0000 0.5000 0.5003
Mg ×1 at 0.5000 0.0000 0.5001
Mg ×1 at 0.0000 0.0000 0.4980
Mg ×4 at 0.7570 0.7602 1.0000
Mg ×4 at 0.7506 0.7508 0.5019
Mg ×2 at 0.7489 0.5000 0.7465
Mg ×2 at 0.7482 0.0000 0.7501
Mg ×2 at 0.7589 0.5000 0.2621
Mg ×2 at 0.7508 0.0000 0.2513
Mg ×2 at 0.5000 0.7529 0.7504
Mg ×2 at 0.0000 0.7635 0.7539
Mg ×2 at 0.5000 0.7507 0.2525
Mg ×2 at 0.0000 0.7417 0.2439
B ×1 at 0.0000 0.5000 0.9239
O ×1 at 0.5000 0.5000 0.7327
O ×1 at 0.5000 0.0000 0.7463
O ×1 at 0.0000 0.0000 0.7457
O ×1 at 0.5000 0.5000 0.2752
O ×1 at 0.0000 0.5000 0.2729
O ×1 at 0.5000 0.0000 0.2552
O ×1 at 0.0000 0.0000 0.2548
O ×4 at 0.7505 0.7483 0.7524
O ×4 at 0.7503 0.7451 0.2481
O ×2 at 0.8364 0.5000 0.9835
O ×2 at 0.7503 0.0000 0.0010
O ×2 at 0.7551 0.5000 0.5085
O ×2 at 0.7508 0.0000 0.5003
O ×2 at 0.5000 0.7704 0.0002
O ×2 at 0.0000 0.7718 0.9980
O ×2 at 0.5000 0.7536 0.5016
O ×2 at 0.0000 0.7494 0.5065
Volume 601.1 Å³ per formula unit, formation energy −4253 kcal/mol

---

### KMg14BO16
Space group Pm (No. 6), 32 atoms in the conventional cell
Cell: a = 4.318 Å, b = 8.776 Å, c = 8.152 Å, β = 90.04 °
K ×1 at 0.9909 0.5000 0.9601
Mg ×1 at 0.9996 0.0000 0.0033
Mg ×1 at 0.9987 0.0000 0.4998
Mg ×1 at 0.4837 0.5000 0.2579
Mg ×1 at 0.4846 0.5000 0.7354
Mg ×1 at 0.4999 0.0000 0.2504
Mg ×1 at 0.5005 0.0000 0.7546
Mg ×2 at 0.4986 0.2503 0.0051
Mg ×2 at 0.4983 0.2401 0.5008
Mg ×2 at 0.0001 0.2404 0.2558
Mg ×2 at 0.0006 0.2344 0.7451
B ×1 at 0.9111 0.5000 0.4951
O ×2 at 0.9999 0.2294 0.0015
O ×2 at 0.9983 0.2271 0.5015
O ×2 at 0.5003 0.2513 0.2547
O ×2 at 0.5016 0.2595 0.7512
O ×1 at 0.4915 0.5000 0.0170
O ×1 at 0.5871 0.5000 0.4974
O ×1 at 0.4997 0.0000 0.0009
O ×1 at 0.4987 0.0000 0.5044
O ×1 at 0.0267 0.5000 0.3323
O ×1 at 0.0318 0.5000 0.6568
O ×1 at 0.9999 0.0000 0.2518
O ×1 at 0.0004 0.0000 0.7516
Volume 308.9 Å³ per formula unit, formation energy −2126 kcal/mol

---

### KMg6BO8
Space group Cm (No. 8), 32 atoms in the conventional cell
Cell: a = 5.852 Å, b = 5.941 Å, c = 10.693 Å, β = 91.28 °
K ×2 at 0.4972 0.5000 0.0354
Mg ×2 at 0.5022 0.5000 0.5246
Mg ×2 at 0.0058 0.5000 0.5218
Mg ×4 at 0.7628 0.2611 0.7284
Mg ×4 at 0.2461 0.7515 0.3296
B ×2 at 0.1109 0.5000 0.8679
O ×2 at 0.5056 0.5000 0.7073
O ×2 at 0.4953 0.5000 0.3164
O ×2 at 0.0113 0.5000 0.7318
O ×2 at 0.9960 0.5000 0.3221
O ×4 at 0.1701 0.7026 0.9076
O ×4 at 0.7537 0.2524 0.5208
Volume 185.8 Å³ per formula unit, formation energy −1033 kcal/mol

---

### KMg14BO15
Space group Pm (No. 6), 31 atoms in the conventional cell
Cell: a = 4.368 Å, b = 8.471 Å, c = 8.401 Å, β = 90.52 °
K ×1 at 0.9993 0.0000 0.9651
Mg ×1 at 0.0056 0.5000 0.0060
Mg ×1 at 0.0017 0.0000 0.5105
Mg ×2 at 0.5004 0.7504 0.0046
Mg ×2 at 0.5094 0.7352 0.4990
Mg ×1 at 0.4975 0.0000 0.7427
Mg ×1 at 0.4950 0.5000 0.7603
Mg ×1 at 0.5013 0.0000 0.2508
Mg ×1 at 0.5173 0.5000 0.2463
Mg ×2 at 0.9978 0.7233 0.7475
Mg ×2 at 0.0017 0.7545 0.2465
B ×1 at 0.0811 0.5000 0.4461
O ×1 at 0.9967 0.5000 0.7721
O ×1 at 0.0017 0.0000 0.2797
O ×1 at 0.0164 0.5000 0.2675
O ×2 at 0.4977 0.7460 0.7467
O ×2 at 0.5016 0.7488 0.2552
O ×1 at 0.5000 0.0000 0.0059
O ×1 at 0.5035 0.5000 0.0085
O ×1 at 0.5036 0.0000 0.5002
O ×1 at 0.4096 0.5000 0.4851
O ×2 at 0.0003 0.7276 0.0079
O ×2 at 0.9758 0.6700 0.4942
Volume 310.8 Å³ per formula unit, formation energy −1924 kcal/mol

---

### KMg14BO16
Space group Cm (No. 8), 64 atoms in the conventional cell
Cell: a = 12.107 Å, b = 12.087 Å, c = 4.284 Å, β = 90.59 °
K ×2 at 0.0145 0.0000 0.0030
Mg ×4 at 0.2562 0.2454 0.9999
Mg ×4 at 0.8733 0.8763 0.5013
Mg ×4 at 0.6219 0.6312 0.5027
Mg ×4 at 0.6258 0.1283 0.4797
Mg ×4 at 0.3732 0.8741 0.5081
Mg ×4 at 0.4916 0.2470 0.9999
Mg ×2 at 0.2631 0.0000 0.0055
Mg ×2 at 0.7651 0.0000 0.0027
B ×2 at 0.5605 0.0000 0.8851
O ×4 at 0.6296 0.3470 0.0017
O ×4 at 0.3696 0.1282 0.0104
O ×4 at 0.8605 0.1341 0.0008
O ×4 at 0.6065 0.9015 0.9959
O ×4 at 0.4981 0.2437 0.4994
O ×2 at 0.2482 0.0000 0.5052
O ×2 at 0.7430 0.0000 0.4988
O ×2 at 0.9868 0.0000 0.5022
O ×4 at 0.7467 0.7552 0.5005
O ×2 at 0.5078 0.0000 0.5966
Volume 313.5 Å³ per formula unit, formation energy −2100 kcal/mol

---

### KMg30BO31
Space group Pmm2 (No. 25), 63 atoms in the conventional cell
Cell: a = 8.289 Å, b = 8.607 Å, c = 8.443 Å
K ×1 at 0.5000 0.0000 0.0137
Mg ×1 at 0.5000 0.5000 0.9994
Mg ×1 at 0.0000 0.5000 0.0026
Mg ×1 at 0.5000 0.0000 0.4942
Mg ×1 at 0.0000 0.0000 0.5059
Mg ×1 at 0.5000 0.5000 0.5015
Mg ×1 at 0.0000 0.5000 0.4985
Mg ×4 at 0.7571 0.2607 0.0001
Mg ×4 at 0.7502 0.2501 0.5008
Mg ×2 at 0.7669 0.0000 0.2585
Mg ×2 at 0.7523 0.5000 0.2513
Mg ×2 at 0.7451 0.0000 0.7448
Mg ×2 at 0.7482 0.5000 0.7495
Mg ×2 at 0.5000 0.2593 0.2518
Mg ×2 at 0.0000 0.2444 0.2460
Mg ×2 at 0.5000 0.2519 0.7505
Mg ×2 at 0.0000 0.2623 0.7520
B ×1 at 0.0000 0.0000 0.9375
O ×1 at 0.0000 0.0000 0.2759
O ×1 at 0.5000 0.5000 0.2546
O ×1 at 0.0000 0.5000 0.2540
O ×1 at 0.5000 0.0000 0.7332
O ×1 at 0.0000 0.0000 0.7653
O ×1 at 0.5000 0.5000 0.7467
O ×1 at 0.0000 0.5000 0.7460
O ×4 at 0.7515 0.2482 0.2479
O ×4 at 0.7502 0.2476 0.7526
O ×2 at 0.8362 0.0000 0.9925
O ×2 at 0.7507 0.5000 0.0001
O ×2 at 0.7541 0.0000 0.5063
O ×2 at 0.7507 0.5000 0.5006
O ×2 at 0.5000 0.2704 0.0002
O ×2 at 0.0000 0.2699 0.9965
O ×2 at 0.5000 0.2545 0.5008
O ×2 at 0.0000 0.2500 0.5063
Volume 602.4 Å³ per formula unit, formation energy −4257 kcal/mol

---

### KMg30BO32
Space group Amm2 (No. 38), 128 atoms in the conventional cell
Cell: a = 8.261 Å, b = 11.990 Å, c = 12.070 Å
K ×2 at 0.0000 0.5000 0.4970
Mg ×4 at 0.0000 0.2499 0.2486
Mg ×4 at 0.5000 0.2484 0.2473
Mg ×2 at 0.0000 0.5000 0.0007
Mg ×2 at 0.5000 0.5000 0.0024
Mg ×8 at 0.2487 0.6263 0.6275
Mg ×8 at 0.2595 0.3717 0.3710
Mg ×8 at 0.2483 0.3751 0.8752
Mg ×8 at 0.2506 0.6257 0.1243
Mg ×2 at 0.0000 0.5000 0.7529
Mg ×2 at 0.5000 0.5000 0.7613
Mg ×4 at 0.0000 0.7490 0.9983
Mg ×4 at 0.5000 0.7522 0.9926
Mg ×2 at 0.0000 0.5000 0.2482
Mg ×2 at 0.5000 0.5000 0.2580
B ×2 at 0.5000 0.5000 0.5523
O ×4 at 0.0000 0.3662 0.6348
O ×4 at 0.5000 0.3918 0.6245
O ×4 at 0.0000 0.6233 0.8772
O ×4 at 0.5000 0.6232 0.8748
O ×4 at 0.0000 0.6362 0.3629
O ×4 at 0.5000 0.6374 0.3623
O ×4 at 0.0000 0.3762 0.1224
O ×4 at 0.5000 0.3708 0.1209
O ×4 at 0.2489 0.5000 0.7504
O ×8 at 0.2507 0.7534 0.9994
O ×4 at 0.2508 0.5000 0.2519
O ×4 at 0.3270 0.5000 0.5060
O ×8 at 0.2539 0.2468 0.2468
O ×4 at 0.2511 0.5000 0.0004
Volume 597.8 Å³ per formula unit, formation energy −4428 kcal/mol